NbVO4 polymorphs (computed, machine-learned potential, ±0.9 kcal/mol)

a) Pca2_1, 64.0 Å³ per formula unit, energy above the lowest 0.0 kcal/mol; a = 11.660 Å, b = 4.500 Å, c = 4.875 Å
   Nb (0.078, 0.248, 0.744): 6 O at 1.89–2.09 Å
   V (0.816, 0.252, 0.748): 6 O at 1.96–2.03 Å
   O (0.943, 0.018, 0.930): 2 Nb at 1.96–2.09 Å, 1 V at 2.02 Å
   O (0.811, 0.006, 0.415): 1 Nb at 1.92 Å, 2 V at 1.96–2.02 Å
   O (0.440, 0.521, 0.580): 1 V at 1.96 Å, 2 Nb at 2.06 Å
   O (0.313, 0.504, 0.083): 1 Nb at 1.89 Å, 2 V at 1.97–2.03 Å

b) I4_1/a, 59.2 Å³ per formula unit, energy above the lowest 10.4 kcal/mol; a = 4.845 Å, c = 10.094 Å; origin choice 2
   Nb (0.500, 0.750, 0.625): 8 O at 1.93–2.35 Å
   V (0.500, 0.250, 0.875): 8 O at 2.00–2.30 Å
   O (0.261, 0.999, 0.720): 2 Nb at 1.93–2.35 Å, 2 V at 2.00–2.30 Å

c) Pna2_1, 63.9 Å³ per formula unit, energy above the lowest 0.0 kcal/mol; a = 4.872 Å, b = 11.658 Å, c = 4.502 Å
   Nb (0.755, 0.422, 0.496): 6 O at 1.90–2.08 Å
   V (0.754, 0.184, 0.997): 6 O at 1.96–2.03 Å
   O (0.574, 0.559, 0.274): 1 V at 1.96 Å, 2 Nb at 2.05–2.08 Å
   O (0.925, 0.558, 0.735): 2 Nb at 1.96–2.08 Å, 1 V at 2.02 Å
   O (0.080, 0.687, 0.254): 1 Nb at 1.90 Å, 2 V at 1.96–2.03 Å
   O (0.412, 0.689, 0.744): 1 Nb at 1.91 Å, 2 V at 1.97–2.02 Å

* * *

NbVO5 polymorphs (±7 meV/atom)

A) P2_1/c, 111.8 Å³ per formula unit, relative energy 16 meV/atom; a = 13.693 Å, b = 5.476 Å, c = 13.696 Å, β = 119.4 °
   Nb: 6 O at 1.81–2.15 Å
   V: 4 O at 1.66–1.76 Å
   O: 1 to 2 Nb at 1.81–2.15 Å, 0 to 1 V at 1.66–1.76 Å
B) Pna2_1, 112.7 Å³ per formula unit, relative energy 16 meV/atom; a = 11.909 Å, b = 6.886 Å, c = 5.498 Å
   Nb: 6 O at 1.82–2.15 Å
   V: 4 O at 1.66–1.76 Å
   O: 1 to 2 Nb at 1.82–2.15 Å, 0 to 1 V at 1.66–1.76 Å
C) P4/n, 89.2 Å³ per formula unit, relative energy 0 meV/atom; a = 6.632 Å, c = 4.056 Å
   Nb: 6 O at 1.76–2.29 Å
   V: 4 O at 1.71 Å
   O: 0 to 1 V at 1.71 Å, 1 to 2 Nb at 1.76–2.29 Å